Crystal structures (calculated, ±0.03 eV per atom)

Li7Co3Mn2O12
Space group Cm (No. 8), 48 atoms in the conventional cell
Cell: a = 12.400 Å, b = 2.839 Å, c = 11.657 Å, β = 104.42 °
Li ×2 at 0.8334 0.5000 0.5872; neighbours 6 O at 1.96–2.21 Å
Li ×2 at 0.6705 0.0000 0.4177; neighbours 6 O at 2.03–2.14 Å
Li ×2 at 0.9978 0.0000 0.2452; neighbours 6 O at 2.06–2.13 Å
Li ×2 at 0.8266 0.5000 0.0753; neighbours 6 O at 1.95–2.21 Å
Li ×2 at 0.6711 0.0000 0.9091; neighbours 6 O at 2.00–2.26 Å
Li ×2 at 0.9968 0.0000 0.7578; neighbours 6 O at 1.96–2.31 Å
Li ×2 at 0.8334 0.5000 0.8411; neighbours 6 O at 2.03–2.15 Å
Mn ×2 at 0.9953 0.0000 0.0007; neighbours 6 O at 1.78–1.99 Å
Mn ×2 at 0.5002 0.5000 0.4961; neighbours 6 O at 1.83–1.95 Å
Co ×2 at 0.6855 0.0000 0.6799; neighbours 6 O at 1.77–2.28 Å
Co ×2 at 0.8316 0.5000 0.3304; neighbours 6 O at 1.90–1.93 Å
Co ×2 at 0.6672 0.0000 0.1683; neighbours 6 O at 1.91–1.93 Å
O ×2 at 0.9926 0.5000 0.3798; neighbours 1 Co at 1.93 Å, 2 Mn at 1.95 Å, 3 Li at 2.13 Å
O ×2 at 0.8259 0.0000 0.2199; neighbours 3 Co at 1.91 Å, 3 Li at 2.08–2.21 Å
O ×2 at 0.6609 0.5000 0.0572; neighbours 2 Co at 1.91 Å, 1 Mn at 1.99 Å, 3 Li at 2.01–2.26 Å
O ×2 at 0.5021 0.0000 0.8960; neighbours 2 Mn at 1.89 Å, 4 Li at 2.03–2.14 Å
O ×2 at 0.8317 0.0000 0.7025; neighbours 1 Co at 1.77 Å, 5 Li at 1.96–2.15 Å
O ×2 at 0.6527 0.5000 0.5362; neighbours 1 Mn at 1.83 Å, 3 Li at 2.03–2.17 Å, 2 Co at 2.16 Å
O ×2 at 0.6597 0.5000 0.7858; neighbours 2 Co at 1.96 Å, 4 Li at 1.96–2.09 Å
O ×2 at 0.9975 0.5000 0.6015; neighbours 2 Mn at 1.88 Å, 3 Li at 2.00–2.31 Å, 1 Co at 2.28 Å
O ×2 at 0.8389 0.0000 0.4435; neighbours 2 Co at 1.92 Å, 1 Mn at 1.94 Å, 3 Li at 2.03–2.21 Å
O ×2 at 0.6737 0.5000 0.2814; neighbours 3 Co at 1.90–1.93 Å, 3 Li at 2.12–2.14 Å
O ×2 at 0.5077 0.0000 0.1198; neighbours 1 Co at 1.92 Å, 2 Mn at 1.96 Å, 3 Li at 2.06–2.18 Å
O ×2 at 0.8470 0.0000 0.9679; neighbours 1 Mn at 1.78 Å, 5 Li at 1.95–2.12 Å
Volume 198.7 Å³ per formula unit, formation energy -46.01 eV per formula unit

---

Zn4V5Te3O18
Space group C2 (No. 5), 120 atoms in the conventional cell
Cell: a = 14.805 Å, b = 8.992 Å, c = 10.557 Å, β = 93.46 °
V ×4 at 0.6571 0.6452 0.0231; neighbours 6 O at 1.65–2.27 Å
V ×4 at 0.1505 0.8405 0.5167; neighbours 6 O at 1.91–2.16 Å
V ×4 at 0.8337 0.3028 0.6960; neighbours 6 O at 1.83–2.19 Å
V ×4 at 0.8396 0.7037 0.2020; neighbours 6 O at 1.81–2.17 Å
V ×2 at 0.0000 0.8330 0.0000; neighbours 6 O at 1.82–2.18 Å
V ×2 at 0.0000 0.1759 0.5000; neighbours 6 O at 1.87–2.11 Å
Zn ×4 at 0.7013 0.6448 0.6803; neighbours 4 O at 1.97–2.04 Å
Zn ×4 at 0.0366 0.3509 0.7892; neighbours 4 O at 1.96–2.02 Å
Zn ×4 at 0.0351 0.6435 0.2866; neighbours 4 O at 1.92–2.02 Å
Zn ×4 at 0.7052 0.3562 0.1787; neighbours 4 O at 1.97–2.05 Å
Te ×4 at 0.1544 0.4970 0.0541; neighbours 5 O at 1.98–2.28 Å
Te ×4 at 0.4937 0.4996 0.7467; neighbours 5 O at 1.90–2.17 Å
Te ×4 at 0.1584 0.4976 0.5541; neighbours 6 O at 2.00–2.44 Å
O ×4 at 0.2635 0.6589 0.1300; neighbours 2 Zn at 2.04 Å, 1 V at 2.06 Å, 1 Te at 2.28 Å
O ×4 at 0.1056 0.1477 0.1979; neighbours 2 V at 1.97–2.04 Å, 1 Te at 2.09 Å
O ×4 at 0.0865 0.2965 0.4291; neighbours 2 V at 1.83–1.87 Å, 1 Te at 2.44 Å
O ×4 at 0.4342 0.4949 0.5822; neighbours 1 Te at 1.90 Å, 2 V at 2.11 Å
O ×4 at 0.0835 0.5431 0.7207; neighbours 2 Zn at 1.97–2.01 Å, 1 V at 1.98 Å, 1 Te at 2.17 Å
O ×4 at 0.0745 0.8142 0.1833; neighbours 2 Zn at 1.97–1.99 Å, 1 Te at 2.11 Å, 1 V at 2.18 Å
O ×4 at 0.9301 0.1836 0.3252; neighbours 2 Zn at 1.97–2.01 Å, 1 V at 2.06 Å, 1 Te at 2.17 Å
O ×4 at 0.7543 0.4741 0.5928; neighbours 1 Zn at 1.98 Å, 2 V at 2.07–2.19 Å, 1 Te at 2.09 Å
O ×4 at 0.0977 0.3274 0.9580; neighbours 1 Zn at 1.96 Å, 1 V at 1.96 Å, 1 Te at 1.99 Å
O ×4 at 0.2388 0.5320 0.8982; neighbours 1 Zn at 1.98 Å, 2 V at 1.99–2.17 Å, 1 Te at 2.15 Å
O ×4 at 0.9077 0.8525 0.3228; neighbours 2 V at 1.95–2.07 Å, 1 Te at 2.13 Å
O ×4 at 0.2297 0.3340 0.1297; neighbours 1 Te at 1.98 Å, 3 V at 2.11–2.27 Å
O ×4 at 0.9153 0.4534 0.7851; neighbours 1 V at 2.01 Å, 2 Zn at 2.02 Å, 1 Te at 2.08 Å
O ×4 at 0.9038 0.6616 0.5481; neighbours 1 V at 1.91 Å, 1 Zn at 1.92 Å, 1 Te at 2.02 Å
O ×4 at 0.2629 0.3378 0.6345; neighbours 2 Zn at 2.01–2.03 Å, 1 V at 2.11 Å, 1 Te at 2.24 Å
O ×4 at 0.7746 0.6746 0.3733; neighbours 1 Te at 2.00 Å, 3 V at 2.07–2.16 Å
O ×4 at 0.9153 0.7205 0.0741; neighbours 2 V at 1.81 Å
O ×4 at 0.4121 0.5076 0.0184; neighbours 2 V at 1.65–2.06 Å
Volume 350.7 Å³ per formula unit, formation energy -55.32 eV per formula unit

---

AgCa2Cu4La3O12
Space group Amm2 (No. 38), 44 atoms in the conventional cell
Cell: a = 5.313 Å, b = 5.311 Å, c = 19.372 Å
Ca ×2 at 0.0000 0.5000 0.0065; neighbours 8 O at 2.37–2.57 Å
Ca ×2 at 0.5000 0.5000 0.4985; neighbours 8 O at 2.38–2.47 Å
La ×2 at 0.5000 0.0000 0.1742; neighbours 9 O at 2.37–2.71 Å
La ×2 at 0.5000 0.5000 0.3207; neighbours 9 O at 2.29–2.70 Å
La ×2 at 0.0000 0.0000 0.3222; neighbours 9 O at 2.31–2.70 Å
Cu ×2 at 0.5000 0.0000 0.4168; neighbours 5 O at 1.87–2.33 Å
Cu ×2 at 0.0000 0.5000 0.4160; neighbours 5 O at 1.88–2.19 Å
Cu ×2 at 0.0000 0.0000 0.0893; neighbours 5 O at 1.89–2.20 Å
Cu ×2 at 0.5000 0.5000 0.0892; neighbours 5 O at 1.89–2.19 Å
Ag ×2 at 0.0000 0.5000 0.1886; neighbours 5 O at 2.22–2.67 Å
O ×2 at 0.5000 0.0000 0.2964; neighbours 1 Cu at 2.33 Å, 5 La at 2.37–2.70 Å
O ×2 at 0.0000 0.5000 0.3031; neighbours 1 Cu at 2.19 Å, 1 Ag at 2.22 Å, 4 La at 2.68 Å
O ×2 at 0.0000 0.0000 0.2028; neighbours 1 Cu at 2.20 Å, 3 La at 2.31–2.71 Å, 2 Ag at 2.67 Å
O ×2 at 0.5000 0.5000 0.2024; neighbours 1 Cu at 2.19 Å, 3 La at 2.29–2.71 Å, 2 Ag at 2.67 Å
O ×8 at 0.7434 0.2434 0.0773; neighbours 2 Cu at 1.89 Å, 2 Ca at 2.37–2.38 Å, 1 La at 2.62 Å
O ×8 at 0.7496 0.7509 0.4160; neighbours 2 Cu at 1.87 Å, 2 Ca at 2.47–2.57 Å, 2 La at 2.61–2.63 Å
Volume 273.3 Å³ per formula unit, formation energy -46.64 eV per formula unit

---

Na7Al2Hf2Si3P3O24
Space group P1 (No. 1), 123 atoms in the conventional cell
Cell: a = 8.802 Å, b = 8.834 Å, c = 21.556 Å, α = 90.51 °, β = 90.16 °, γ = 119.72 °
Na: neighbours 6 to 8 O at 2.27–3.03 Å
Hf: neighbours 6 O at 1.98–2.17 Å
Al: neighbours 6 O at 1.79–2.24 Å
Si: neighbours 4 O at 1.60–1.65 Å
P: neighbours 4 O at 1.51–1.56 Å
O: neighbours 0 to 1 P at 1.51–1.56 Å, 0 to 1 Hf at 1.98–2.17 Å, 0 to 3 Na at 2.27–3.03 Å, 0 to 1 Si at 1.60–1.65 Å, 0 to 1 Al at 1.79–2.24 Å
Volume 485.2 Å³ per formula unit, formation energy -121.62 eV per formula unit